Crystal structures (calculated, machine-learned potential, ±5 kJ/mol per atom)

Pd9Tl2Pb
Space group I4mm (No. 107), 24 atoms in the conventional cell
Cell: a = 4.058 Å, c = 23.338 Å
Tl ×2 at 0.0000 0.0000 0.1665; neighbours 12 Pd at 2.79–2.87 Å
Tl ×2 at 0.0000 0.0000 0.0007; neighbours 12 Pd at 2.81–2.87 Å
Pd ×4 at 0.0000 0.5000 0.4157; neighbours 2 Pb at 2.79 Å, 8 Pd at 2.82–2.87 Å, 2 Tl at 2.84 Å
Pd ×4 at 0.5000 0.0000 0.0842; neighbours 4 Tl at 2.79–2.81 Å, 8 Pd at 2.82–2.87 Å
Pd ×2 at 0.0000 0.0000 0.4999; neighbours 8 Pd at 2.82 Å, 4 Tl at 2.87 Å
Pd ×4 at 0.0000 0.5000 0.2501; neighbours 8 Pd at 2.78–2.87 Å, 2 Tl at 2.82 Å, 2 Pb at 2.82 Å
Pd ×2 at 0.0000 0.0000 0.3314; neighbours 8 Pd at 2.78–2.83 Å, 4 Pb at 2.87 Å
Pd ×2 at 0.5000 0.5000 0.1679; neighbours 8 Pd at 2.79–2.82 Å, 4 Tl at 2.87 Å
Pb ×2 at 0.5000 0.5000 0.3338; neighbours 12 Pd at 2.79–2.87 Å
Volume 192.2 Å³ per formula unit, formation energy -391 kJ/mol

---

Rb3FeO3
Space group P2_1/c (No. 14), 28 atoms in the conventional cell
Cell: a = 7.573 Å, b = 6.785 Å, c = 10.884 Å, β = 95.21 °
Rb ×4 at 0.6381 0.8195 0.5699; neighbours 5 O at 2.69–3.28 Å
Rb ×4 at 0.0449 0.1183 0.6520; neighbours 7 O at 2.78–3.53 Å
Rb ×4 at 0.6374 0.3128 0.6971; neighbours 5 O at 2.72–2.95 Å
Fe ×4 at 0.1531 0.5769 0.5627; neighbours 4 O at 1.84–1.96 Å
O ×4 at 0.2444 0.8268 0.5385; neighbours 1 Fe at 1.86 Å, 6 Rb at 2.84–2.97 Å
O ×4 at 0.9034 0.5555 0.5949; neighbours 2 Fe at 1.95 Å, 5 Rb at 2.69–3.53 Å
O ×4 at 0.2945 0.4347 0.6778; neighbours 1 Fe at 1.84 Å, 6 Rb at 2.72–3.53 Å
Volume 139.2 Å³ per formula unit, formation energy -1091 kJ/mol

---

Rh2H24N8Cl3O15
Space group P2_1/c (No. 14), 208 atoms in the conventional cell
Cell: a = 11.988 Å, b = 10.530 Å, c = 17.282 Å, β = 117.16 °
H ×4 at 0.6061 0.6918 0.5873; neighbours 1 N at 1.02 Å
H ×4 at 0.5800 0.8151 0.6345; neighbours 1 N at 1.02 Å
H ×4 at 0.4617 0.7309 0.5630; neighbours 1 N at 1.02 Å
H ×4 at 0.5348 0.4545 0.5979; neighbours 1 N at 1.01 Å
H ×4 at 0.5240 0.3823 0.6786; neighbours 1 N at 1.02 Å
H ×4 at 0.6620 0.4195 0.6870; neighbours 1 N at 1.02 Å
H ×4 at 0.3287 0.6170 0.6077; neighbours 1 N at 1.02 Å
H ×4 at 0.3443 0.6833 0.6975; neighbours 1 N at 1.02 Å
H ×4 at 0.3545 0.5268 0.6919; neighbours 1 N at 1.03 Å
H ×4 at 0.6721 0.4980 0.8695; neighbours 1 N at 1.02 Å
H ×4 at 0.5338 0.4387 0.8055; neighbours 1 N at 1.02 Å
H ×4 at 0.5426 0.5695 0.8598; neighbours 1 N at 1.02 Å
H ×4 at 0.8482 0.7980 0.9780; neighbours 1 N at 1.01 Å
H ×4 at 0.8269 0.6511 0.9441; neighbours 1 N at 1.02 Å
H ×4 at 0.7077 0.7527 0.9036; neighbours 1 N at 1.02 Å
H ×4 at 0.0508 0.7098 0.9384; neighbours 1 N at 1.02 Å
H ×4 at 0.0614 0.7173 0.8480; neighbours 1 N at 1.02 Å
H ×4 at 0.9896 0.5977 0.8658; neighbours 1 N at 1.02 Å
H ×4 at 0.0002 0.9639 0.9050; neighbours 1 N at 1.02 Å
H ×4 at 0.8685 0.0005 0.9053; neighbours 1 N at 1.02 Å
H ×4 at 0.8843 0.0258 0.8179; neighbours 1 N at 1.02 Å
H ×4 at 0.9403 0.8674 0.7264; neighbours 1 N at 1.02 Å
H ×4 at 0.7891 0.8862 0.6691; neighbours 1 N at 1.02 Å
H ×4 at 0.8514 0.7459 0.6778; neighbours 1 N at 1.02 Å
Rh ×4 at 0.5707 0.6231 0.7204; neighbours 2 O at 1.93–2.00 Å, 4 N at 2.06–2.08 Å
Rh ×4 at 0.8289 0.7852 0.8183; neighbours 2 O at 1.92–1.99 Å, 4 N at 2.06–2.09 Å
N ×4 at 0.5502 0.7252 0.6128; neighbours 3 H at 1.02 Å, 1 Rh at 2.06 Å
N ×4 at 0.5720 0.4503 0.6636; neighbours 3 H at 1.01 Å, 1 Rh at 2.07 Å
N ×4 at 0.3773 0.6122 0.6736; neighbours 3 H at 1.02 Å, 1 Rh at 2.08 Å
N ×4 at 0.5823 0.5217 0.8273; neighbours 3 H at 1.02 Å, 1 Rh at 2.08 Å
N ×4 at 0.8018 0.7425 0.9249; neighbours 3 H at 1.01 Å, 1 Rh at 2.06 Å
N ×4 at 0.0024 0.6935 0.8733; neighbours 3 H at 1.02 Å, 1 Rh at 2.09 Å
N ×4 at 0.9056 0.9634 0.8678; neighbours 3 H at 1.02 Å, 1 Rh at 2.09 Å
N ×4 at 0.8561 0.8265 0.7116; neighbours 3 H at 1.02 Å, 1 Rh at 2.06 Å
Cl ×4 at 0.7607 0.5010 0.5594; neighbours 4 O at 1.43–1.45 Å
Cl ×4 at 0.3197 0.6099 0.8965; neighbours 4 O at 1.44 Å
Cl ×4 at 0.8860 0.3570 0.8876; neighbours 4 O at 1.44 Å
O ×4 at 0.5718 0.7893 0.7765; neighbours 1 O at 1.47 Å, 1 Rh at 2.00 Å
O ×4 at 0.6629 0.8716 0.7659; neighbours 1 O at 1.47 Å, 1 Rh at 1.99 Å
O ×4 at 0.7502 0.6277 0.7657; neighbours 2 Rh at 1.92 Å
O ×4 at 0.6327 0.4595 0.5135; neighbours 1 Cl at 1.44 Å
O ×4 at 0.8232 0.4755 0.5061; neighbours 1 Cl at 1.45 Å
O ×4 at 0.8255 0.4369 0.6408; neighbours 1 Cl at 1.43 Å
O ×4 at 0.7622 0.6367 0.5729; neighbours 1 Cl at 1.45 Å
O ×4 at 0.4159 0.6729 0.8826; neighbours 1 Cl at 1.44 Å
O ×4 at 0.2028 0.6128 0.8170; neighbours 1 Cl at 1.45 Å
O ×4 at 0.3036 0.6725 0.9645; neighbours 1 Cl at 1.44 Å
O ×4 at 0.3552 0.4791 0.9203; neighbours 1 Cl at 1.44 Å
O ×4 at 0.9302 0.2431 0.9395; neighbours 1 Cl at 1.45 Å
O ×4 at 0.9817 0.4032 0.8666; neighbours 1 Cl at 1.44 Å
O ×4 at 0.2261 0.6718 0.1904; neighbours 1 Cl at 1.44 Å
O ×4 at 0.1410 0.5481 0.0629; neighbours 1 Cl at 1.45 Å
Volume 485.3 Å³ per formula unit, formation energy -1875 kJ/mol

---

TmPd2Si2
Space group I4/mmm (No. 139), 10 atoms in the conventional cell
Cell: a = 4.073 Å, c = 9.900 Å
Tm ×2 at 0.0000 0.0000 0.0000; neighbours 8 Si at 3.10 Å, 8 Pd at 3.21 Å, 4 Tm at 4.07 Å
Si ×4 at 0.5000 0.5000 0.8841; neighbours 1 Si at 2.29 Å, 4 Pd at 2.43 Å, 4 Tm at 3.10 Å
Pd ×4 at 0.0000 0.5000 0.7500; neighbours 4 Si at 2.43 Å, 4 Pd at 2.88 Å, 4 Tm at 3.21 Å
Volume 82.1 Å³ per formula unit, formation energy -457 kJ/mol

* * *

Crystal structure (±0.7 kcal/mol per atom)

SrMg14SiO16
Space group Cm (No. 8), 64 atoms in the conventional cell
Cell: a = 12.117 Å, b = 12.114 Å, c = 4.373 Å, β = 90.02 °
Sr ×2 at 0.5100 0.0000 0.0057
Mg ×4 at 0.2501 0.2467 0.0047
Mg ×4 at 0.1244 0.1227 0.4997
Mg ×4 at 0.3766 0.3753 0.5027
Mg ×4 at 0.3700 0.8724 0.5055
Mg ×4 at 0.6305 0.1357 0.5057
Mg ×2 at 0.2568 0.0000 0.0047
Mg ×4 at 0.4940 0.2548 0.0040
Mg ×2 at 0.7680 0.0000 0.0042
Si ×2 at 0.0259 0.0000 0.9834
O ×4 at 0.1249 0.8849 0.0083
O ×4 at 0.3649 0.1309 0.0057
O ×4 at 0.3656 0.6362 0.0085
O ×4 at 0.6305 0.8546 0.0059
O ×2 at 0.2468 0.0000 0.5065
O ×4 at 0.4996 0.2536 0.5063
O ×2 at 0.7492 0.0000 0.5067
O ×2 at 0.9994 0.0000 0.3559
O ×4 at 0.2472 0.2442 0.5065
O ×2 at 0.4904 0.0000 0.5057
Volume 321.0 Å³ per formula unit, formation energy -2119 kcal/mol